RTlF3 (Fm-3m), R = K, Rb and Cs (calculated, from a machine-learned potential, ±0.7 kcal/mol per atom)

{"compound": "KTlF3", "a (Å)": "9.367", "R–F distance (Å)": "3.32", "formation energy (kcal/mol)": "-259"}
{"compound": "RbTlF3", "a (Å)": "9.408", "R–F distance (Å)": "3.33", "formation energy (kcal/mol)": "-266"}
{"compound": "CsTlF3", "a (Å)": "9.491", "R–F distance (Å)": "3.36", "formation energy (kcal/mol)": "-273"}

LTlI3 (Fm-3m), L = K, Rb and Cs

| compound | a (Å) | volume per formula unit (Å³) | L–I distance (Å) | formation energy from the elements (kcal/mol) |
| --- | --- | --- | --- | --- |
| KTlI3 | 12.149 | 224.1 | 4.30 | −93 |
| RbTlI3 | 12.162 | 224.9 | 4.30 | −100 |
| CsTlI3 | 12.185 | 226.1 | 4.31 | −109 |

TVCl3 (P6_3/mmc), T = K, Rb and Cs (±0.03 eV per atom)

compound  a (Å)  c (Å)  volume per formula unit (Å³)  T–Cl distance (Å)  energy of formation (eV per formula unit)
KVCl3     6.865  5.941  121.2                         3.43               -9.43
RbVCl3    6.962  5.959  125.1                         3.48               -9.64
CsVCl3    7.148  5.997  132.7                         3.58               -9.91

LVH24S2O20 (Pa-3), L = K, Rb and Cs (±1.2 kcal/mol per atom)

compound,a (Å),volume per formula unit (Å³),L–O distance (Å),formation energy (kcal/mol)
KVH24S2O20,12.155,449.0,3.07,-1478
RbVH24S2O20,12.224,456.7,3.17,-1483
CsVH24S2O20,12.332,468.9,3.29,-1488

RVO3 (Pbcm), R = K, Rb and Cs (±0.7 kcal/mol per atom)

- KVO3: a 5.153 Å, b 10.595 Å, c 5.658 Å, R–O distance 2.71 Å, energy of formation -282 kcal/mol
- RbVO3: a 5.227 Å, b 11.265 Å, c 5.708 Å, R–O distance 2.88 Å, energy of formation -283 kcal/mol
- CsVO3: a 5.354 Å, b 12.097 Å, c 5.785 Å, R–O distance 3.06 Å, energy of formation -285 kcal/mol

ZZr2P3O12 (R-3c), Z = Li, Na and K

| compound | a (Å) | c (Å) | volume per formula unit (Å³) | Z–O distance (Å) | energy of formation (kcal/mol) |
| --- | --- | --- | --- | --- | --- |
| LiZr2P3O12 | 8.806 | 21.763 | 243.6 | 2.35 | -1256 |
| NaZr2P3O12 | 8.811 | 22.562 | 252.8 | 2.51 | -1264 |
| KZr2P3O12 | 8.734 | 23.840 | 262.5 | 2.79 | -1273 |